# Polymorphs of Li2Mn2Si3O9 (calculated, ±10 kJ/mol)

a) P2_1/c, 204.0 Å³ per formula unit, energy above the lowest 56.4 kJ/mol
   Li: 3 to 4 O at 1.86–2.40 Å
   Mn: 4 O at 2.02–2.09 Å
   Si: 4 O at 1.59–1.68 Å
   O: 1 to 2 Si at 1.59–1.68 Å, 0 to 2 Li at 1.86–2.40 Å, 0 to 2 Mn at 2.02–2.09 Å

b) P3_2, 177.3 Å³ per formula unit, energy above the lowest 0.0 kJ/mol
   Li: 4 to 5 O at 1.86–2.48 Å
   Mn: 5 to 6 O at 2.03–2.45 Å
   Si: 4 O at 1.58–1.66 Å
   O: 1 to 2 Si at 1.58–1.66 Å, 0 to 3 Mn at 2.03–2.45 Å, 0 to 3 Li at 1.86–2.48 Å

c) Pnma, 181.7 Å³ per formula unit, energy above the lowest 48.9 kJ/mol
   Li: 4 O at 1.95–2.09 Å
   Mn: 5 O at 2.05–2.69 Å
   Si: 4 O at 1.59–1.66 Å
   O: 1 to 2 Si at 1.59–1.66 Å, 0 to 2 Li at 1.95–2.09 Å, 0 to 2 Mn at 2.05–2.69 Å

d) Pnma, 210.1 Å³ per formula unit, energy above the lowest 81.4 kJ/mol
   Li: 3 O at 1.86–2.07 Å
   Mn: 4 O at 2.00–2.15 Å
   Si: 4 O at 1.60–1.66 Å
   O: 1 to 2 Si at 1.60–1.66 Å, 0 to 1 Li at 1.86–2.07 Å, 0 to 2 Mn at 2.00–2.15 Å


# Polymorphs of Li2Mn2TiO5 (±7 meV/atom)

a) C2, 95.2 Å³ per formula unit, relative energy 13 meV/atom; a = 5.207 Å, b = 14.941 Å, c = 5.216 Å, β = 110.3 °
   Li: 6 O at 2.01–2.37 Å
   Ti: 6 O at 1.91–2.19 Å
   Mn: 6 O at 2.11–2.35 Å
   O: 1 to 2 Ti at 1.91–2.19 Å, 1 to 3 Li at 2.01–2.37 Å, 1 to 4 Mn at 2.11–2.35 Å

b) C2, 96.1 Å³ per formula unit, relative energy 0 meV/atom; a = 5.312 Å, b = 14.762 Å, c = 5.332 Å, β = 113.1 °
   Li: 4 to 6 O at 2.04–2.25 Å
   Ti: 6 O at 1.93–2.08 Å
   Mn: 6 O at 2.08–2.24 Å
   O: 1 to 2 Ti at 1.93–2.08 Å, 1 to 3 Li at 2.04–2.25 Å, 1 to 3 Mn at 2.08–2.24 Å


# Polymorphs of Li2Mn2TiO6 (±7 kJ/mol)

a) P2_1/c, 116.2 Å³ per formula unit, energy above the lowest 0.0 kJ/mol; a = 9.090 Å, b = 10.148 Å, c = 8.538 Å, β = 117.8 °
   Li: 4 O at 1.87–2.19 Å
   Ti: 6 O at 1.92–2.02 Å, 2 Mn at 2.82–2.89 Å
   Mn: 6 O at 1.90–2.34 Å, 1 Ti at 2.82–2.89 Å
   O: 2 Mn at 1.90–2.34 Å, 1 Ti at 1.92–2.02 Å, 1 to 2 Li at 1.87–2.19 Å
b) Cmce, 114.6 Å³ per formula unit, energy above the lowest 7.4 kJ/mol; a = 8.563 Å, b = 5.336 Å, c = 10.034 Å
   Li: 4 O at 1.96–2.13 Å
   Ti: 6 O at 1.96–1.98 Å, 2 Mn at 2.87 Å
   Mn: 6 O at 1.91–2.29 Å, 1 Mn at 2.82 Å, 1 Ti at 2.87 Å
   O: 2 Mn at 1.91–2.29 Å, 1 Ti at 1.96–1.98 Å, 0 to 2 Li at 1.96–2.13 Å